Relaxed crystal structures (computed, machine-learned potential, ±0.05 eV/atom)

DyNiAl
Space group Amm2 (No. 38), 24 atoms in the conventional cell
Cell: a = 8.543 Å, b = 5.377 Å, c = 9.098 Å
Dy ×4 at 0.3179 0.0000 0.3283; neighbours 7 Ni at 2.94–3.20 Å, 4 Dy at 3.11–3.24 Å, 5 Al at 3.12–3.13 Å
Dy ×4 at 0.2087 0.0000 0.6592; neighbours 5 Ni at 2.90–3.09 Å, 7 Al at 3.09–3.23 Å, 4 Dy at 3.15–3.57 Å
Al ×2 at 0.5000 0.0000 0.8605; neighbours 6 Ni at 2.52–2.77 Å, 6 Dy at 3.09–3.12 Å
Al ×4 at 0.0000 0.7470 0.4119; neighbours 2 Ni at 2.55 Å, 4 Al at 2.62–2.72 Å, 6 Dy at 3.13–3.20 Å
Al ×2 at 0.0000 0.0000 0.1605; neighbours 2 Ni at 2.54 Å, 4 Al at 2.62–2.66 Å, 6 Dy at 3.12–3.23 Å
Ni ×4 at 0.2398 0.0000 0.9944; neighbours 4 Al at 2.54–2.55 Å, 2 Ni at 2.75 Å, 6 Dy at 3.06–3.16 Å
Ni ×4 at 0.5000 0.2542 0.5958; neighbours 2 Al at 2.52–2.77 Å, 4 Ni at 2.64–2.75 Å, 6 Dy at 2.90–3.20 Å
Volume 52.2 Å³ per formula unit, formation energy -0.535 eV/atom

---

LiCe2O3
Space group R3m (No. 160), 18 atoms in the conventional cell
Cell: a = 4.023 Å, c = 19.679 Å
Li ×3 at 0.3333 0.6667 0.2220; neighbours 5 O at 2.17–2.38 Å
Ce ×3 at 0.0000 0.0000 0.3088; neighbours 7 O at 2.37–2.67 Å
Ce ×3 at 0.3333 0.6667 0.4572; neighbours 5 O at 2.32–2.46 Å
O ×3 at 0.0000 0.0000 0.4342; neighbours 4 Ce at 2.37–2.47 Å, 1 Li at 2.38 Å
O ×3 at 0.3333 0.6667 0.3321; neighbours 1 Li at 2.17 Å, 4 Ce at 2.37–2.46 Å
O ×3 at 0.6667 0.3333 0.2417; neighbours 4 Ce at 2.32–2.67 Å, 3 Li at 2.35 Å
Volume 92.0 Å³ per formula unit, formation energy -2.922 eV/atom

---

LaNCl4O4
Space group P2_12_12 (No. 18), 20 atoms in the conventional cell
Cell: a = 8.600 Å, b = 12.605 Å, c = 4.080 Å
La ×2 at 0.5000 0.5000 0.9949; neighbours 4 O at 2.41–2.44 Å, 4 Cl at 2.80–3.06 Å
N ×2 at 0.5000 0.0000 0.5327; neighbours 2 O at 1.11 Å
Cl ×4 at 0.7029 0.0898 0.0331; neighbours 1 La at 2.80 Å
Cl ×4 at 0.6264 0.2971 0.6838; neighbours 1 O at 1.68 Å, 1 La at 3.06 Å
O ×4 at 0.0731 0.0912 0.5092; neighbours 1 Cl at 1.68 Å, 2 La at 2.41–2.44 Å
O ×4 at 0.9319 0.4248 0.4673; neighbours 1 N at 1.11 Å
Volume 221.1 Å³ per formula unit, formation energy -0.990 eV/atom

---

Tm3Ag3Ga8
Space group Immm (No. 71), 28 atoms in the conventional cell
Cell: a = 4.236 Å, b = 9.498 Å, c = 12.623 Å
Tm ×2 at 0.5000 0.0000 0.0000; neighbours 12 Ga at 3.16–3.23 Å, 4 Ag at 3.60 Å, 4 Tm at 3.77–4.24 Å
Tm ×4 at 0.5000 0.0000 0.2987; neighbours 12 Ga at 3.03–3.56 Å, 4 Ag at 3.14–3.31 Å, 3 Tm at 3.77–4.24 Å
Ga ×8 at 0.5000 0.7167 0.1418; neighbours 3 Ga at 2.58–2.66 Å, 3 Ag at 2.73–2.78 Å, 4 Tm at 3.05–3.34 Å
Ga ×8 at 0.0000 0.1300 0.8425; neighbours 4 Ga at 2.47–2.66 Å, 1 Ag at 2.60 Å, 5 Tm at 3.03–3.56 Å
Ag ×2 at 0.0000 0.0000 0.5000; neighbours 4 Ga at 2.73 Å, 4 Ag at 2.81 Å, 4 Tm at 3.31 Å
Ag ×4 at 0.0000 0.3063 0.0000; neighbours 6 Ga at 2.60–2.78 Å, 2 Ag at 2.81 Å, 4 Tm at 3.14–3.60 Å
Volume 254.0 Å³ per formula unit, formation energy -0.504 eV/atom

---

LiV2P5O16
Space group Pc (No. 7), 48 atoms in the conventional cell
Cell: a = 7.502 Å, b = 9.401 Å, c = 10.190 Å, β = 111.92 °
Li ×2 at 0.8750 0.1288 0.2701; neighbours 3 O at 1.88–2.04 Å
V ×2 at 0.3811 0.6376 0.5285; neighbours 6 O at 1.92–2.07 Å
V ×2 at 0.9361 0.8684 0.1379; neighbours 6 O at 1.91–2.11 Å
P ×2 at 0.6184 0.3588 0.6270; neighbours 4 O at 1.49–1.61 Å
P ×2 at 0.5733 0.7957 0.8673; neighbours 4 O at 1.47–1.60 Å
P ×2 at 0.2836 0.3751 0.6966; neighbours 4 O at 1.50–1.63 Å
P ×2 at 0.1304 0.9142 0.4813; neighbours 4 O at 1.50–1.63 Å
P ×2 at 0.5189 0.0464 0.0038; neighbours 4 O at 1.48–1.60 Å
O ×2 at 0.7898 0.8092 0.9245; neighbours 1 P at 1.51 Å, 1 Li at 1.99 Å, 1 V at 2.11 Å
O ×2 at 0.4928 0.3120 0.7111; neighbours 2 P at 1.56–1.63 Å
O ×2 at 0.3111 0.5628 0.3396; neighbours 1 P at 1.51 Å, 1 V at 1.93 Å
O ×2 at 0.4849 0.7361 0.7245; neighbours 1 P at 1.47 Å, 1 V at 2.07 Å
O ×2 at 0.1558 0.7548 0.1596; neighbours 1 P at 1.51 Å, 1 V at 1.91 Å
O ×2 at 0.3397 0.9915 0.5422; neighbours 2 P at 1.57–1.63 Å
O ×2 at 0.4875 0.9512 0.8673; neighbours 2 P at 1.60 Å
O ×2 at 0.5173 0.1989 0.9679; neighbours 1 P at 1.48 Å, 1 V at 2.06 Å
O ×2 at 0.5069 0.7134 0.9751; neighbours 2 P at 1.57–1.61 Å
O ×2 at 0.0346 0.0378 0.0793; neighbours 1 P at 1.50 Å, 1 V at 1.94 Å
O ×2 at 0.2344 0.4840 0.5814; neighbours 1 P at 1.50 Å, 1 V at 2.01 Å
O ×2 at 0.1580 0.7565 0.4853; neighbours 1 P at 1.50 Å, 1 V at 1.92 Å
O ×2 at 0.0334 0.9686 0.3314; neighbours 1 P at 1.51 Å, 1 Li at 1.88 Å, 1 V at 2.06 Å
O ×2 at 0.8096 0.7104 0.1935; neighbours 1 P at 1.49 Å, 1 V at 1.96 Å
O ×2 at 0.6976 0.9938 0.1212; neighbours 1 P at 1.51 Å, 1 Li at 2.04 Å, 1 V at 2.10 Å
O ×2 at 0.6170 0.4842 0.1060; neighbours 1 P at 1.49 Å, 1 V at 2.01 Å
Volume 333.4 Å³ per formula unit, formation energy -2.515 eV/atom

---

KNa3V2Mo2O10
Space group P1 (No. 1), 144 atoms in the conventional cell
Cell: a = 10.938 Å, b = 11.248 Å, c = 16.462 Å, α = 109.78 °, β = 108.87 °, γ = 90.01 °
K: neighbours 9 to 10 O at 2.49–3.55 Å
Na: neighbours 8 O at 2.22–3.03 Å
V: neighbours 4 O at 1.74–1.87 Å
Mo: neighbours 6 O at 1.95–2.15 Å
O: neighbours 0 to 2 Mo at 1.95–2.15 Å, 0 to 4 Na at 2.22–3.03 Å, 0 to 4 K at 2.49–3.55 Å, 0 to 2 V at 1.74–1.87 Å
Volume 223.7 Å³ per formula unit, formation energy -2.146 eV/atom